# Relaxed crystal structures (calculated, from a machine-learned potential, ±0.05 eV per atom)

### ZrMn6GaSn5
Space group P-6m2 (No. 187), 13 atoms in the conventional cell
Cell: a = 5.344 Å, c = 8.833 Å
Zr ×1 at 0.0000 0.0000 0.5000; neighbours 5 Sn at 2.90–3.09 Å, 3 Ga at 3.09 Å, 12 Mn at 3.42 Å
Mn ×6 at 0.9948 0.4974 0.7421; neighbours 1 Ga at 2.62 Å, 4 Mn at 2.63–2.71 Å, 5 Sn at 2.65–2.78 Å, 2 Zr at 3.42 Å
Ga ×1 at 0.6667 0.3333 0.5000; neighbours 6 Mn at 2.62 Å, 3 Sn at 3.09 Å, 3 Zr at 3.09 Å
Sn ×2 at 0.0000 0.0000 0.8287; neighbours 6 Mn at 2.78 Å, 1 Zr at 2.90 Å, 7 Sn at 3.03–3.44 Å
Sn ×1 at 0.3333 0.6667 0.0000; neighbours 6 Mn at 2.76 Å, 9 Sn at 3.09–3.44 Å
Sn ×1 at 0.6667 0.3333 0.0000; neighbours 6 Mn at 2.74 Å, 9 Sn at 3.09–3.44 Å
Sn ×1 at 0.3333 0.6667 0.5000; neighbours 6 Mn at 2.65 Å, 3 Zr at 3.09 Å, 3 Ga at 3.09 Å
Volume 218.5 Å³ per formula unit, formation energy -2.88 eV per formula unit

### TbMnGa
Space group P-62m (No. 189), 9 atoms in the conventional cell
Cell: a = 7.741 Å, c = 3.464 Å
Tb ×3 at 0.6184 0.0000 0.5000; neighbours 5 Mn at 2.95–2.97 Å, 6 Ga at 3.09–3.18 Å, 6 Tb at 3.46–4.18 Å
Mn ×2 at 0.3333 0.6667 0.0000; neighbours 3 Ga at 2.77 Å, 6 Tb at 2.97 Å, 2 Mn at 3.46 Å
Mn ×1 at 0.0000 0.0000 0.5000; neighbours 6 Ga at 2.82 Å, 3 Tb at 2.95 Å, 2 Mn at 3.46 Å
Ga ×3 at 0.2879 0.0000 0.0000; neighbours 4 Mn at 2.77–2.82 Å, 6 Tb at 3.09–3.18 Å
Volume 59.9 Å³ per formula unit, formation energy -0.99 eV per formula unit
Same arrangement of atoms: HfCoGa

### MnTcGa2
Space group Fm-3m (No. 225), 16 atoms in the conventional cell
Cell: a = 6.065 Å
Mn ×4 at 0.5000 0.0000 0.0000; neighbours 8 Ga at 2.63 Å, 6 Tc at 3.03 Å
Ga ×8 at 0.7500 0.2500 0.7500; neighbours 4 Tc at 2.63 Å, 4 Mn at 2.63 Å, 6 Ga at 3.03 Å
Tc ×4 at 0.0000 0.0000 0.0000; neighbours 8 Ga at 2.63 Å, 6 Mn at 3.03 Å
Volume 55.8 Å³ per formula unit, formation energy -0.68 eV per formula unit
Same arrangement of atoms: CrCu2Al, SrCaEu2, MgPd2Sb, Zr2OsRh

### Ti2MnGa
Space group Fm-3m (No. 225), 16 atoms in the conventional cell
Cell: a = 6.152 Å
Ti ×8 at 0.7500 0.2500 0.7500; neighbours 4 Ga at 2.66 Å, 4 Mn at 2.66 Å, 6 Ti at 3.08 Å
Mn ×4 at 0.0000 0.5000 0.5000; neighbours 8 Ti at 2.66 Å, 6 Ga at 3.08 Å
Ga ×4 at 0.5000 0.0000 0.0000; neighbours 8 Ti at 2.66 Å, 6 Mn at 3.08 Å
Volume 58.2 Å³ per formula unit, formation energy -1.39 eV per formula unit
Same arrangement of atoms: Y2RuRh, Tm2RuPt, ZrCu2Cd, Er2OsCd